## Relaxed crystal structures (computed, ±0.05 eV per atom)

CoCr4FeS8
Space group F-43m (No. 216), 56 atoms in the conventional cell
Cell: a = 9.933 Å
Cr ×16 at 0.1248 0.8752 0.8752
Fe ×4 at 0.5000 0.0000 0.0000
Co ×4 at 0.7500 0.7500 0.7500
S ×16 at 0.8835 0.6165 0.6165
S ×16 at 0.3654 0.6346 0.6346
Volume 245.0 Å³ per formula unit, formation energy −11.61 eV per formula unit
Same arrangement of atoms: CoFeRh4S8, CdCuCr4O8, ZnCuCr4Se8, CuCr4InSe8

---

NbCrSi
Space group P-62m (No. 189), 9 atoms in the conventional cell
Cell: a = 6.631 Å, c = 3.315 Å
Nb ×3 at 0.0000 0.5950 0.5000
Cr ×3 at 0.7456 0.7456 0.0000
Si ×1 at 0.0000 0.0000 0.5000
Si ×2 at 0.6667 0.3333 0.0000
Volume 42.1 Å³ per formula unit, formation energy −1.61 eV per formula unit